## Relaxed crystal structures (calculated, machine-learned potential, ±0.03 eV per atom)

Cs2PdI2Cl4
Space group I4/mmm (No. 139), 18 atoms in the conventional cell
Cell: a = 8.019 Å, c = 8.860 Å
Cs ×4 at 0.0000 0.5000 0.2500; neighbours 8 Cl at 3.64 Å, 4 I at 4.10 Å
Pd ×2 at 0.5000 0.5000 0.5000; neighbours 4 Cl at 2.30 Å, 2 I at 3.05 Å
I ×4 at 0.0000 0.0000 0.6558; neighbours 1 I at 2.76 Å, 1 Pd at 3.05 Å, 4 Cs at 4.10 Å
Cl ×8 at 0.2975 0.7025 0.5000; neighbours 1 Pd at 2.30 Å, 4 Cs at 3.64 Å
Volume 284.9 Å³ per formula unit, formation energy -11.71 eV per formula unit
Same arrangement of atoms: Cs2PdI2Br4, Rb2PdI2Br4

IrO3
Space group P4/mbm (No. 127), 8 atoms in the conventional cell
Cell: a = 5.116 Å, c = 3.711 Å
Ir ×2 at 0.5000 0.5000 0.5000; neighbours 6 O at 1.86–1.91 Å
O ×4 at 0.1660 0.3340 0.5000; neighbours 2 Ir at 1.91 Å
O ×2 at 0.5000 0.5000 0.0000; neighbours 2 Ir at 1.86 Å
Volume 48.6 Å³ per formula unit, formation energy -1.13 eV per formula unit
Same arrangement of atoms: PtH3